TiSnO3 polymorphs (calculated, ±7 meV/atom)

a) P4mm, 64.6 Å³ per formula unit, energy above the lowest 54 meV/atom
   Ti: 6 O at 1.71–2.74 Å
   Sn: 8 O at 2.33–2.83 Å
   O: 2 Ti at 1.98 Å, 2 Sn at 2.33 Å
   O: 2 Ti at 1.71–2.74 Å, 4 Sn at 2.83 Å

b) R-3, 75.8 Å³ per formula unit, energy above the lowest 0 meV/atom
   Ti: 6 O at 1.91–1.99 Å
   Sn: 3 O at 2.12 Å
   O: 2 Ti at 1.91–1.99 Å, 1 Sn at 2.12 Å

Ti3Sn polymorphs (±0.6 kcal/mol)

a) Fm-3m, 70.6 Å³ per formula unit, energy above the lowest 12.4 kcal/mol; a = 6.559 Å
   Ti (0.250, 0.750, 0.750): 10 Ti at 2.84–3.28 Å, 4 Sn at 2.84 Å
   Ti (0.000, 0.000, 0.500): 8 Ti at 2.84 Å, 6 Sn at 3.28 Å
   Sn (0.000, 0.500, 0.500): 14 Ti at 2.84–3.28 Å
b) Cmcm, 71.1 Å³ per formula unit, energy above the lowest 0.0 kcal/mol; a = 5.761 Å, b = 10.414 Å, c = 4.739 Å
   Ti (0.500, 0.324, 0.250): 4 Sn at 2.87 Å, 8 Ti at 2.95–2.98 Å
   Ti (0.244, 0.075, 0.250): 8 Ti at 2.82–2.98 Å, 4 Sn at 2.93–3.03 Å
   Sn (0.000, 0.333, 0.250): 12 Ti at 2.87–3.03 Å
c) Pm-3m, 71.5 Å³ per formula unit, energy above the lowest 3.2 kcal/mol; a = 4.151 Å
   Ti (0.500, 0.500, 0.000): 8 Ti at 2.94 Å, 4 Sn at 2.94 Å
   Sn (0.000, 0.000, 0.000): 12 Ti at 2.94 Å

Crystal structure (±3 kJ/mol per atom)

### CoTi3Sn2P6O24
Space group R3 (No. 146), 108 atoms in the conventional cell
Cell: a = 8.277 Å, c = 23.147 Å
Ti ×3 at 0.6667 0.3333 0.6871; neighbours 6 O at 1.91 Å
Ti ×3 at 0.3333 0.6667 0.8137; neighbours 6 O at 1.89–1.98 Å
Ti ×3 at 0.6667 0.3333 0.9887; neighbours 6 O at 1.83–2.11 Å
Co ×3 at 0.0000 0.0000 0.8433; neighbours 6 O at 2.01–2.20 Å
Sn ×3 at 0.0000 0.0000 0.9757; neighbours 3 O at 2.17 Å
Sn ×3 at 0.6667 0.3333 0.8492; neighbours 3 O at 2.24 Å
P ×9 at 0.7115 0.7076 0.7518; neighbours 4 O at 1.50–1.57 Å
P ×9 at 0.0465 0.6606 0.9168; neighbours 4 O at 1.51–1.56 Å
O ×9 at 0.0316 0.2048 0.6957; neighbours 1 P at 1.57 Å, 1 Ti at 1.83 Å
O ×9 at 0.5458 0.7327 0.7677; neighbours 1 P at 1.53 Å, 1 Ti at 1.89 Å
O ×9 at 0.8513 0.7606 0.7994; neighbours 1 P at 1.50 Å, 1 Co at 2.01 Å
O ×9 at 0.6356 0.5039 0.7348; neighbours 1 P at 1.53 Å, 1 Ti at 1.91 Å
O ×9 at 0.1169 0.6057 0.8642; neighbours 1 P at 1.51 Å, 1 Ti at 1.98 Å
O ×9 at 0.0682 0.8558 0.9103; neighbours 1 P at 1.54 Å, 1 Sn at 2.17 Å, 1 Co at 2.20 Å
O ×9 at 0.8351 0.5157 0.9229; neighbours 1 P at 1.56 Å, 1 Ti at 2.11 Å, 1 Sn at 2.24 Å
O ×9 at 0.5160 0.8630 0.9727; neighbours 1 P at 1.51 Å, 1 Ti at 1.92 Å
Volume 457.8 Å³ per formula unit, formation energy -8911 kJ/mol
Same arrangement of atoms: Ti3Sn2VP6O24

TiNiSn polymorphs (±7 meV/atom)

a) F-43m, 51.4 Å³ per formula unit, energy above the lowest 0 meV/atom
   Ti: 4 Ni at 2.56 Å, 6 Sn at 2.95 Å
   Ni: 4 Sn at 2.56 Å, 4 Ti at 2.56 Å
   Sn: 4 Ni at 2.56 Å, 6 Ti at 2.95 Å

b) F-43m, 56.6 Å³ per formula unit, energy above the lowest 669 meV/atom
   Ti: 4 Sn at 2.64 Å, 6 Ni at 3.05 Å
   Ni: 4 Sn at 2.64 Å, 6 Ti at 3.05 Å
   Sn: 4 Ti at 2.64 Å, 4 Ni at 2.64 Å

c) F-43m, 57.5 Å³ per formula unit, energy above the lowest 760 meV/atom
   Ti: 4 Ni at 2.65 Å, 4 Sn at 2.65 Å
   Ni: 4 Ti at 2.65 Å, 6 Sn at 3.06 Å
   Sn: 4 Ti at 2.65 Å, 6 Ni at 3.06 Å

Li2Ti3SnO8 polymorphs (±9 kJ/mol)

A) P2_13, 163.1 Å³ per formula unit, energy above the lowest 11.5 kJ/mol
   Li: 6 O at 2.28–2.30 Å
   Li: 4 O at 2.08–2.13 Å
   Ti: 6 O at 1.87–2.15 Å
   Sn: 4 O at 2.12–2.23 Å
   O: 2 Ti at 1.87–1.97 Å, 2 Li at 2.13–2.30 Å
   O: 3 Ti at 2.01 Å, 1 Li at 2.08 Å
   O: 2 Ti at 1.89–1.94 Å, 1 Sn at 2.23 Å, 1 Li at 2.28 Å
   O: 1 Sn at 2.12 Å, 3 Ti at 2.15 Å

B) P6_3mc, 147.3 Å³ per formula unit, energy above the lowest 0.0 kJ/mol
   Li: 4 O at 1.98–2.00 Å
   Li: 4 O at 1.78–1.97 Å
   Ti: 6 O at 1.98–2.04 Å, 2 Ti at 2.87 Å
   Sn: 6 O at 2.04–2.11 Å
   O: 1 Li at 1.97 Å, 1 Sn at 2.04 Å, 2 Ti at 2.04 Å
   O: 1 Li at 1.98 Å, 2 Ti at 2.01 Å, 1 Sn at 2.11 Å
   O: 3 Ti at 1.98 Å, 1 Li at 2.00 Å
   O: 1 Li at 1.78 Å, 3 Ti at 1.98 Å

NaTiSnP3O12 polymorphs (±12 kJ/mol)

1) R3c, 231.1 Å³ per formula unit, relative energy 6.9 kJ/mol
   Na: 6 O at 2.42–2.46 Å
   Ti: 6 O at 1.91–1.97 Å
   Sn: 6 O at 1.98–2.01 Å
   P: 4 O at 1.52–1.53 Å
   O: 1 P at 1.52–1.53 Å, 0 to 1 Ti at 1.91–1.97 Å, 0 to 1 Na at 2.42–2.46 Å, 0 to 1 Sn at 1.98–2.01 Å

2) P3, 229.4 Å³ per formula unit, relative energy 0.0 kJ/mol
   Na: 6 O at 2.37–2.52 Å
   Ti: 6 O at 1.89–1.98 Å
   Sn: 6 O at 1.98–2.03 Å
   P: 4 O at 1.51–1.53 Å
   O: 1 P at 1.51–1.53 Å, 0 to 1 Sn at 1.98–2.03 Å, 0 to 1 Ti at 1.89–1.98 Å, 0 to 1 Na at 2.37–2.52 Å